# Solid-state reactions, energies at 0 K (computed, from a machine-learned potential)

AsF5 + PbF2 → PbAsF7   -103 ± 6 kJ/mol
7 MnO + CaO → CaMn7O8   9 ± 30 kJ/mol
3 RbCl + TbCl3 → Rb3TbCl6   -62 ± 7 kJ/mol
5 Na2O + Gd2O3 → 2 Na5GdO4   24 ± 30 kJ/mol
LaF3 + 3 BF3 → LaB3F12   -107 ± 11 kJ/mol
3 CuO + CaO → CaCu3O4   -5 ± 13 kJ/mol
SnF2 + PbF2 → PbSnF4   -7 ± 4 kJ/mol
GeSe2 + Rb2Se → Rb2GeSe3   -141 ± 17 kJ/mol
ZrF4 + EuF3 → EuZrF7   24 ± 6 kJ/mol
8 PbO + P2O5 → Pb8P2O13   -432 ± 40 kJ/mol

BaS + Ag2S -> Ag2BaS2   -0.12 ± 0.11 eV
SiSe2 + 4 HgSe -> Hg4SiSe6   -0.10 ± 0.3 eV
2 Sc2O3 + 3 HfO2 -> Sc4Hf3O12   0.28 ± 0.3 eV

GeS2 + 2 ZnS → Zn2GeS4
Formation energies (kcal/mol): GeS2 -30.49; ZnS -48.27; Zn2GeS4 -126.56.
ΔE = 1×(-126.56) − 1×(-30.49) − 2×(-48.27) ≈ 0 ± 4 kcal/mol

RbCl + PbCl2 → RbPbCl3
Formation energies (kcal/mol): RbCl -104; PbCl2 -86; RbPbCl3 -190.
ΔE = 1×(-190) − 1×(-104) − 1×(-86) = 0 ± 0.8 kcal/mol

MoF6 + CsF → CsMoF7
Formation energies (kcal/mol): MoF6 -388; CsF -133; CsMoF7 -546.
ΔE = 1×(-546) − 1×(-388) − 1×(-133) = -25 ± 1.5 kcal/mol

MnS + 2 Bi2S3 → MnBi4S7
Formation energies (kcal/mol): MnS -52.2; Bi2S3 -34.4; MnBi4S7 -118.0.
ΔE = 1×(-118.0) − 1×(-52.2) − 2×(-34.4) ≈ 3 ± 6 kcal/mol

P2O5 + 2 MoO3 → Mo2P2O11
Formation energies (kcal/mol): P2O5 -364; MoO3 -180; Mo2P2O11 -753.
ΔE = 1×(-753) − 1×(-364) − 2×(-180) = -29 ± 6 kcal/mol

2 PtO2 + 5 BaO → Ba5Pt2O9
Formation energies (kcal/mol): PtO2 -40; BaO -132; Ba5Pt2O9 -824.
ΔE = 1×(-824) − 2×(-40) − 5×(-132) = -84 ± 6 kcal/mol

Np2O5 + I2O5 → 2 NpIO5
Formation energies (kcal/mol): Np2O5 -519.9; I2O5 -40.2; NpIO5 -289.6.
ΔE = 2×(-289.6) − 1×(-519.9) − 1×(-40.2) ≈ -19 ± 5 kcal/mol

3 NaCl + 5 NdCl3 → Na3Nd5Cl18
Formation energies (kcal/mol): NaCl -98.7; NdCl3 -248.0; Na3Nd5Cl18 -1531.0.
ΔE = 1×(-1531.0) − 3×(-98.7) − 5×(-248.0) ≈ 5 ± 4 kcal/mol

HfS2 + SrS → SrHfS3
Formation energies (kJ/mol): HfS2 -515.1; SrS -479.6; SrHfS3 -1005.3.
ΔE = 1×(-1005.3) − 1×(-515.1) − 1×(-479.6) ≈ -11 ± 11 kJ/mol

3 Tl2O + TeO3 → Tl6TeO6
Formation energies (kJ/mol): Tl2O -162.5; TeO3 -383.3; Tl6TeO6 -1080.8.
ΔE = 1×(-1080.8) − 3×(-162.5) − 1×(-383.3) ≈ -210 ± 40 kJ/mol

La2O3 + UO3 → La2UO6
Formation energies (kJ/mol): La2O3 -1791.9; UO3 -1242.6; La2UO6 -3211.5.
ΔE = 1×(-3211.5) − 1×(-1791.9) − 1×(-1242.6) ≈ -177 ± 14 kJ/mol

Y2O3 + 6 CeO2 → Ce6Y2O15
Formation energies (kJ/mol): Y2O3 -1923.9; CeO2 -1103.4; Ce6Y2O15 -8487.4.
ΔE = 1×(-8487.4) − 1×(-1923.9) − 6×(-1103.4) ≈ 57 ± 40 kJ/mol

MgF2 + SnF2 → MgSnF4
Formation energies (kJ/mol): MgF2 -1127.3385; SnF2 -682.3028; MgSnF4 -1781.1385.
ΔE = 1×(-1781.1385) − 1×(-1127.3385) − 1×(-682.3028) ≈ 29 ± 4 kJ/mol

3 SrS + B2S3 → Sr3B2S6
Formation energies (kJ/mol): SrS -479.6; B2S3 -276.8; Sr3B2S6 -1738.8.
ΔE = 1×(-1738.8) − 3×(-479.6) − 1×(-276.8) ≈ -23 ± 20 kJ/mol

3 BaO + 2 Y2O3 → Ba3Y4O9
Formation energies (kJ/mol): BaO -553; Y2O3 -1924; Ba3Y4O9 -5501.
ΔE = 1×(-5501) − 3×(-553) − 2×(-1924) = 6 ± 30 kJ/mol

5 Ga2O3 + 3 Nd2O3 → 2 Nd3Ga5O12
Formation energies (kJ/mol): Ga2O3 -1098.8; Nd2O3 -1806.6; Nd3Ga5O12 -5611.1.
ΔE = 2×(-5611.1) − 5×(-1098.8) − 3×(-1806.6) ≈ -308 ± 60 kJ/mol

3 CsBr + HgBr2 → Cs3HgBr5
Formation energies (kJ/mol): CsBr -400; HgBr2 -163; Cs3HgBr5 -1392.
ΔE = 1×(-1392) − 3×(-400) − 1×(-163) = -29 ± 6 kJ/mol

2 CaO + Nb2O5 → Ca2Nb2O7
Formation energies (kJ/mol): CaO -635; Nb2O5 -1919; Ca2Nb2O7 -3396.
ΔE = 1×(-3396) − 2×(-635) − 1×(-1919) = -207 ± 18 kJ/mol

2 ZrF4 + ThF4 = ThZr2F12   -11 ± 10 kJ/mol
BaSe + Tm2Se3 = BaTm2Se4   -56 ± 20 kJ/mol
GeO2 + Eu2O3 = Eu2GeO5   -68 ± 13 kJ/mol
2 BaS + HgS = Ba2HgS3   -27 ± 13 kJ/mol

CdSe + Yb2Se3 -> CdYb2Se4   -4 ± 20 kJ/mol
BaF2 + GaF3 -> BaGaF5   -48 ± 5 kJ/mol
4 SrO + HfO2 -> Sr4HfO6   -9 ± 18 kJ/mol